Crystal structures (calculated, ±1.5 kcal/mol per atom)

### Ag2B8O13
Space group P2_1/c (No. 14), 92 atoms in the conventional cell
Cell: a = 6.522 Å, b = 8.634 Å, c = 17.458 Å, β = 90.75 °
Ag ×4 at 0.0662 0.9841 0.1178; neighbours 5 O at 2.28–2.72 Å
Ag ×4 at 0.5289 0.0622 0.4010; neighbours 5 O at 2.39–2.76 Å
B ×4 at 0.9668 0.8201 0.7299; neighbours 3 O at 1.34–1.39 Å
B ×4 at 0.0080 0.6258 0.0918; neighbours 4 O at 1.45–1.50 Å
B ×4 at 0.0270 0.0799 0.6882; neighbours 3 O at 1.34–1.39 Å
B ×4 at 0.7632 0.7266 0.9966; neighbours 3 O at 1.34–1.39 Å
B ×4 at 0.4615 0.7546 0.2676; neighbours 3 O at 1.34–1.39 Å
B ×4 at 0.5390 0.1991 0.0935; neighbours 4 O at 1.44–1.51 Å
B ×4 at 0.8765 0.2724 0.5198; neighbours 3 O at 1.34–1.41 Å
B ×4 at 0.4870 0.5031 0.6884; neighbours 3 O at 1.35–1.38 Å
O ×4 at 0.4649 0.8419 0.2022; neighbours 2 B at 1.37 Å
O ×4 at 0.9363 0.7685 0.2934; neighbours 2 B at 1.36 Å
O ×4 at 0.1689 0.8204 0.5411; neighbours 2 B at 1.36–1.46 Å, 1 Ag at 2.43 Å
O ×4 at 0.4585 0.5962 0.2525; neighbours 2 B at 1.38 Å, 1 Ag at 2.70 Å
O ×4 at 0.0027 0.7337 0.1592; neighbours 2 B at 1.34–1.50 Å, 1 Ag at 2.32 Å
O ×4 at 0.5497 0.5505 0.3829; neighbours 2 B at 1.35–1.47 Å, 1 Ag at 2.57 Å
O ×4 at 0.4284 0.2742 0.0321; neighbours 2 B at 1.34–1.44 Å, 1 Ag at 2.76 Å
O ×4 at 0.9597 0.9783 0.7440; neighbours 2 B at 1.39 Å, 1 Ag at 2.44 Å
O ×4 at 0.0608 0.4697 0.1167; neighbours 2 B at 1.34–1.46 Å
O ×4 at 0.4583 0.6909 0.8395; neighbours 2 B at 1.34–1.51 Å, 1 Ag at 2.48 Å
O ×4 at 0.9187 0.8222 0.9709; neighbours 2 B at 1.39–1.41 Å, 1 Ag at 2.28 Å
O ×4 at 0.2502 0.6694 0.4279; neighbours 2 B at 1.34–1.45 Å, 1 Ag at 2.72 Å
O ×4 at 0.1935 0.3723 0.9444; neighbours 2 B at 1.36–1.45 Å, 1 Ag at 2.39 Å
Volume 245.7 Å³ per formula unit, formation energy -1266 kcal/mol

---

### Na3U2H5Se4O18
Space group P-1 (No. 2), 64 atoms in the conventional cell
Cell: a = 9.609 Å, b = 9.732 Å, c = 11.400 Å, α = 84.40 °, β = 65.53 °, γ = 63.07 °
Na ×2 at 0.6652 0.2793 0.5028; neighbours 6 O at 2.34–2.65 Å
Na ×2 at 0.2450 0.4281 0.4807; neighbours 7 O at 2.34–2.95 Å
Na ×2 at 0.9003 0.8791 0.5200; neighbours 6 O at 2.36–2.61 Å
U ×2 at 0.8352 0.6600 0.8046; neighbours 7 O at 1.79–2.50 Å
U ×2 at 0.3643 0.8056 0.8038; neighbours 7 O at 1.79–2.51 Å
H ×2 at 0.9132 0.7203 0.3305; neighbours 1 O at 0.98 Å
H ×2 at 0.7245 0.8409 0.3700; neighbours 1 O at 0.97 Å
H ×2 at 0.9554 0.3041 0.9024; neighbours 1 O at 1.01 Å
H ×2 at 0.1471 0.1861 0.9008; neighbours 1 O at 1.02 Å
H ×2 at 0.9919 0.3229 0.0277; neighbours 1 O at 0.99 Å
Se ×2 at 0.9471 0.9946 0.7640; neighbours 3 O at 1.66–1.70 Å
Se ×2 at 0.5128 0.0595 0.7939; neighbours 3 O at 1.64–1.74 Å
Se ×2 at 0.7134 0.3950 0.7823; neighbours 3 O at 1.65–1.73 Å
Se ×2 at 0.2952 0.4606 0.7672; neighbours 3 O at 1.65–1.73 Å
O ×2 at 0.9560 0.6279 0.6293; neighbours 1 U at 1.82 Å, 3 Na at 2.49–2.95 Å
O ×2 at 0.7157 0.6813 0.9765; neighbours 1 U at 1.79 Å
O ×2 at 0.4434 0.7744 0.6296; neighbours 1 U at 1.81 Å, 2 Na at 2.37–2.54 Å
O ×2 at 0.3005 0.8292 0.9746; neighbours 1 U at 1.79 Å
O ×2 at 0.8888 0.3836 0.8002; neighbours 1 Se at 1.73 Å, 1 U at 2.50 Å
O ×2 at 0.0731 0.5505 0.8452; neighbours 1 Se at 1.73 Å, 1 U at 2.27 Å
O ×2 at 0.8513 0.8775 0.8273; neighbours 1 Se at 1.70 Å, 1 U at 2.24 Å
O ×2 at 0.6023 0.8586 0.7724; neighbours 1 Se at 1.74 Å, 2 U at 2.35–2.44 Å
O ×2 at 0.6386 0.5917 0.7716; neighbours 1 Se at 1.73 Å, 2 U at 2.41–2.43 Å, 1 Na at 2.61 Å
O ×2 at 0.3323 0.5839 0.8306; neighbours 1 Se at 1.69 Å, 1 U at 2.29 Å
O ×2 at 0.0964 0.9312 0.8253; neighbours 1 Se at 1.69 Å, 1 U at 2.21 Å
O ×2 at 0.3248 0.0791 0.7931; neighbours 1 Se at 1.73 Å, 1 U at 2.51 Å
O ×2 at 0.0603 0.9252 0.6087; neighbours 1 Se at 1.66 Å, 3 Na at 2.34–2.36 Å
O ×2 at 0.6194 0.0959 0.6500; neighbours 1 Se at 1.64 Å, 2 Na at 2.39–2.46 Å
O ×2 at 0.7927 0.3315 0.6285; neighbours 1 Se at 1.65 Å, 3 Na at 2.44–2.61 Å
O ×2 at 0.3408 0.4946 0.6139; neighbours 1 Se at 1.65 Å, 3 Na at 2.34–2.65 Å
O ×2 at 0.8043 0.7737 0.4060; neighbours 2 H at 0.97 Å, 2 Na at 2.36–2.39 Å
O ×2 at 0.0195 0.2489 0.9578; neighbours 3 H at 0.99–1.02 Å
Volume 429.8 Å³ per formula unit, formation energy -1312 kcal/mol

---

### K2Ti2P3O12
Space group P2_12_12_1 (No. 19), 76 atoms in the conventional cell
Cell: a = 9.809 Å, b = 9.873 Å, c = 9.880 Å
K ×4 at 0.4362 0.4330 0.9345; neighbours 15 O at 2.88–3.54 Å
K ×4 at 0.2079 0.2033 0.7027; neighbours 9 O at 2.76–3.25 Å
Ti ×4 at 0.9122 0.9129 0.4124; neighbours 6 O at 1.91–1.96 Å
Ti ×4 at 0.1403 0.8581 0.8533; neighbours 6 O at 1.97–2.06 Å
P ×4 at 0.0427 0.2245 0.3705; neighbours 4 O at 1.51–1.54 Å
P ×4 at 0.7745 0.3707 0.9615; neighbours 4 O at 1.51–1.54 Å
P ×4 at 0.1287 0.5396 0.7764; neighbours 4 O at 1.51–1.54 Å
O ×4 at 0.0242 0.2921 0.2310; neighbours 1 P at 1.54 Å, 1 Ti at 1.95 Å, 3 K at 2.89–3.40 Å
O ×4 at 0.7096 0.2289 0.9758; neighbours 1 P at 1.54 Å, 1 Ti at 1.94 Å, 3 K at 2.88–3.38 Å
O ×4 at 0.2688 0.5206 0.7084; neighbours 1 P at 1.54 Å, 1 Ti at 1.96 Å, 3 K at 2.90–3.40 Å
O ×4 at 0.0016 0.0753 0.3522; neighbours 1 P at 1.54 Å, 1 Ti at 1.92 Å, 1 K at 2.91 Å
O ×4 at 0.9261 0.3524 0.9995; neighbours 1 P at 1.54 Å, 1 Ti at 1.91 Å, 1 K at 2.89 Å
O ×4 at 0.1488 0.5029 0.9264; neighbours 1 P at 1.54 Å, 1 Ti at 1.92 Å, 1 K at 2.90 Å
O ×4 at 0.0335 0.4394 0.7061; neighbours 1 P at 1.53 Å, 1 Ti at 1.97 Å, 2 K at 2.89–2.98 Å
O ×4 at 0.9509 0.2998 0.4678; neighbours 1 P at 1.51 Å, 1 Ti at 2.06 Å, 2 K at 2.88–2.92 Å
O ×4 at 0.7007 0.4617 0.0609; neighbours 1 P at 1.51 Å, 1 Ti at 2.06 Å, 2 K at 2.85–2.89 Å
O ×4 at 0.8093 0.7317 0.0820; neighbours 1 P at 1.53 Å, 1 Ti at 1.99 Å, 2 K at 2.83–3.54 Å
O ×4 at 0.5743 0.8180 0.2383; neighbours 1 P at 1.51 Å, 1 Ti at 2.06 Å, 2 K at 2.80–3.43 Å
O ×4 at 0.7362 0.5743 0.3183; neighbours 1 P at 1.52 Å, 1 Ti at 2.05 Å, 2 K at 2.76–3.41 Å
Volume 239.2 Å³ per formula unit, formation energy -1244 kcal/mol

---

### Cs2NaGaBr6
Space group Fm-3m (No. 225), 40 atoms in the conventional cell
Cell: a = 10.783 Å
Cs ×8 at 0.2500 0.7500 0.7500; neighbours 12 Br at 3.82 Å
Na ×4 at 0.0000 0.0000 0.0000; neighbours 6 Br at 2.87 Å
Ga ×4 at 0.5000 0.0000 0.0000; neighbours 6 Br at 2.52 Å
Br ×24 at 0.7339 0.5000 0.5000; neighbours 1 Ga at 2.52 Å, 1 Na at 2.87 Å, 4 Cs at 3.82 Å
Volume 313.5 Å³ per formula unit, formation energy -369 kcal/mol
Same arrangement of atoms: Ba2DyUO6, NaSr2ReO6, Ba2MgOsO6, K2TlCuBr6